## Relaxed crystal structures (computed, machine-learned potential, ±5 kJ/mol per atom)

### AlTa4N3
Space group P6_3/mmc (No. 194), 16 atoms in the conventional cell
Cell: a = 3.031 Å, c = 24.562 Å
Ta ×4 at 0.6667 0.3333 0.9490; neighbours 6 N at 2.15–2.20 Å
Ta ×4 at 0.0000 0.0000 0.8401; neighbours 3 N at 2.20 Å
Al ×2 at 0.6667 0.3333 0.7500
N ×2 at 0.0000 0.0000 0.0000; neighbours 6 Ta at 2.15 Å
N ×4 at 0.3333 0.6667 0.8946; neighbours 6 Ta at 2.20 Å
Volume 97.7 Å³ per formula unit, formation energy -631 kJ/mol
Same arrangement of atoms: AlNb4N3

### Mg14ZrZn
Space group P-6m2 (No. 187), 16 atoms in the conventional cell
Cell: a = 6.351 Å, c = 10.041 Å
Mg ×3 at 0.6626 0.8313 0.0000; neighbours 10 Mg at 3.10–3.21 Å, 2 Zn at 3.18 Å
Mg ×3 at 0.6755 0.8377 0.5000; neighbours 10 Mg at 3.08–3.26 Å, 2 Zr at 3.18 Å
Mg ×6 at 0.8280 0.1720 0.2464; neighbours 1 Zn at 3.04 Å, 10 Mg at 3.07–3.28 Å, 1 Zr at 3.10 Å
Mg ×2 at 0.3333 0.6667 0.2575; neighbours 12 Mg at 3.08–3.18 Å
Zr ×1 at 0.6667 0.3333 0.5000; neighbours 12 Mg at 3.10–3.18 Å
Zn ×1 at 0.6667 0.3333 0.0000; neighbours 12 Mg at 3.04–3.18 Å
Volume 350.7 Å³ per formula unit, formation energy 26 kJ/mol
Same arrangement of atoms: LiMg14Ga, BaMg14Cr, Mg14MoSb, Mg14CdGa

### MgLuMnS4
Space group C2/c (No. 15), 28 atoms in the conventional cell
Cell: a = 10.333 Å, b = 10.331 Å, c = 7.606 Å, β = 132.64 °
Lu ×4 at 0.2500 0.2500 0.5000; neighbours 6 S at 2.63–2.67 Å
Mg ×4 at 0.5000 0.1314 0.2500; neighbours 4 S at 2.43–2.45 Å
Mn ×4 at 0.0000 0.0000 0.0000; neighbours 6 S at 2.40–2.75 Å
S ×8 at 0.2275 0.0041 0.9906; neighbours 2 Mn at 2.40–2.75 Å, 1 Mg at 2.45 Å, 1 Lu at 2.63 Å
S ×8 at 0.9839 0.2316 0.4752; neighbours 1 Mn at 2.40 Å, 1 Mg at 2.43 Å, 2 Lu at 2.63–2.67 Å
Volume 149.3 Å³ per formula unit, formation energy -1062 kJ/mol

### Na2Ta8Si9S3O48
Space group P1 (No. 1), 210 atoms in the conventional cell
Cell: a = 8.737 Å, b = 15.197 Å, c = 22.360 Å, α = 90.37 °, β = 90.02 °, γ = 90.06 °
Na: neighbours 6 O at 2.32–2.84 Å
Ta: neighbours 6 O at 1.84–2.29 Å
Si: neighbours 4 O at 1.58–1.66 Å
S: neighbours 4 O at 1.44–1.51 Å
O: neighbours 0 to 1 Si at 1.58–1.66 Å, 1 Ta at 1.84–2.29 Å, 0 to 1 S at 1.44–1.51 Å, 0 to 1 Na at 2.32–2.84 Å
Volume 989.6 Å³ per formula unit, formation energy -18871 kJ/mol